## Relaxed crystal structure (computed, machine-learned potential, ±5 kJ/mol per atom)

MgAu2Ga
Space group I4/mmm (No. 139), 8 atoms in the conventional cell
Cell: a = 4.542 Å, c = 6.398 Å
Mg ×2; neighbours 8 Au at 2.78 Å, 6 Ga at 3.20 Å
Ga ×2; neighbours 8 Au at 2.78 Å, 6 Mg at 3.20 Å
Au ×4; neighbours 4 Mg at 2.78 Å, 4 Ga at 2.78 Å, 6 Au at 3.20 Å
Volume 66.0 Å³ per formula unit, formation energy -135 kJ/mol